Crystal structures (calculated, from a machine-learned potential, ±0.05 eV per atom)

LiAu2Si
Space group R3m (No. 160), 12 atoms in the conventional cell
Cell: a = 4.268 Å, c = 12.241 Å
Li ×3 at 0.6667 0.3333 0.3439; neighbours 8 Au at 2.61–2.89 Å, 3 Si at 2.76 Å
Si ×3 at 0.0000 0.0000 0.4464; neighbours 7 Au at 2.44–2.96 Å, 3 Li at 2.76 Å
Au ×3 at 0.3333 0.6667 0.4640; neighbours 3 Si at 2.47 Å, 4 Li at 2.61–2.87 Å, 3 Au at 2.85 Å
Au ×3 at 0.6667 0.3333 0.5803; neighbours 4 Si at 2.44–2.96 Å, 4 Li at 2.73–2.89 Å, 3 Au at 2.85 Å
Volume 64.3 Å³ per formula unit, formation energy −0.69 eV per formula unit

BaSe2
Space group C2/c (No. 15), 12 atoms in the conventional cell
Cell: a = 9.783 Å, b = 4.909 Å, c = 9.233 Å, β = 118.12 °
Ba ×4 at 0.5000 0.3723 0.7500; neighbours 8 Se at 3.26–3.35 Å
Se ×8 at 0.1563 0.3702 0.0248; neighbours 1 Se at 2.40 Å, 4 Ba at 3.26–3.35 Å
Volume 97.8 Å³ per formula unit, formation energy −4.94 eV per formula unit

PrCrB4
Space group Pbam (No. 55), 24 atoms in the conventional cell
Cell: a = 6.018 Å, b = 11.645 Å, c = 3.540 Å
Pr ×4 at 0.1226 0.8489 0.5000; neighbours 14 B at 2.68–2.80 Å, 4 Cr at 3.10–3.14 Å, 5 Pr at 3.54–3.82 Å
Cr ×4 at 0.1206 0.5794 0.5000; neighbours 10 B at 2.29–2.35 Å, 1 Cr at 2.35 Å, 4 Pr at 3.10–3.14 Å
B ×4 at 0.2765 0.6824 0.0000; neighbours 3 B at 1.81–1.91 Å, 2 Cr at 2.34 Å, 4 Pr at 2.76–2.78 Å
B ×4 at 0.3589 0.5329 0.0000; neighbours 3 B at 1.75–1.86 Å, 2 Cr at 2.34 Å, 4 Pr at 2.75–2.78 Å
B ×4 at 0.3879 0.9543 0.0000; neighbours 3 B at 1.72–1.75 Å, 4 Cr at 2.29 Å, 2 Pr at 2.68 Å
B ×4 at 0.4749 0.8110 0.0000; neighbours 3 B at 1.75–1.91 Å, 2 Cr at 2.35 Å, 4 Pr at 2.72–2.80 Å
Volume 62.0 Å³ per formula unit, formation energy −3.49 eV per formula unit

Li5NiOF5
Space group P3m1 (No. 156), 12 atoms in the conventional cell
Cell: a = 3.097 Å, c = 14.879 Å
Li ×1 at 0.6667 0.3333 0.6605; neighbours 4 F at 1.84–1.87 Å
Li ×1 at 0.6667 0.3333 0.3395; neighbours 4 F at 1.84–1.87 Å
Li ×1 at 0.3333 0.6667 0.5001; neighbours 4 F at 1.84–1.87 Å
Li ×1 at 0.3333 0.6667 0.8209; neighbours 4 F at 1.84–1.87 Å
Li ×1 at 0.3333 0.6667 0.1781; neighbours 3 F at 1.87 Å, 1 O at 1.96 Å
Ni ×1 at 0.6667 0.3333 0.0081; neighbours 3 O at 1.88 Å, 1 F at 2.24 Å
O ×1 at 0.3333 0.6667 0.0465; neighbours 3 Ni at 1.88 Å, 1 Li at 1.96 Å
F ×1 at 0.6667 0.3333 0.5367; neighbours 4 Li at 1.84–1.87 Å
F ×1 at 0.6667 0.3333 0.2157; neighbours 4 Li at 1.84–1.87 Å
F ×1 at 0.6667 0.3333 0.8575; neighbours 3 Li at 1.87 Å, 1 Ni at 2.24 Å
F ×1 at 0.3333 0.6667 0.6971; neighbours 4 Li at 1.84–1.87 Å
F ×1 at 0.3333 0.6667 0.3763; neighbours 4 Li at 1.84–1.87 Å
Volume 123.6 Å³ per formula unit, formation energy −33.31 eV per formula unit